# Relaxed crystal structure (calculated, from a machine-learned potential, ±0.03 eV/atom)

### MgV4O7F5
Space group P1 (No. 1), 17 atoms in the conventional cell
Cell: a = 5.115 Å, b = 5.201 Å, c = 8.708 Å, α = 73.98 °, β = 89.18 °, γ = 63.95 °
Mg ×1; neighbours 3 F at 1.99–2.02 Å, 3 O at 2.02–2.06 Å
V ×1; neighbours 4 O at 1.64–2.47 Å, 2 F at 1.99–2.05 Å
V ×1; neighbours 4 O at 1.63–1.95 Å, 2 F at 1.99–2.58 Å
V ×1; neighbours 3 O at 1.64–1.99 Å, 3 F at 1.92–2.29 Å
V ×1; neighbours 3 O at 1.64–2.06 Å, 3 F at 1.87–2.05 Å
O ×1; neighbours 2 V at 1.77–1.89 Å, 1 Mg at 2.06 Å
O ×1; neighbours 2 V at 1.64–2.06 Å
O ×1; neighbours 2 V at 1.82–1.92 Å, 1 Mg at 2.02 Å
O ×1; neighbours 2 V at 1.68–1.95 Å
O ×1; neighbours 2 V at 1.64–1.99 Å
O ×1; neighbours 2 V at 1.64–1.97 Å
O ×1; neighbours 2 V at 1.63–2.47 Å, 1 Mg at 2.02 Å
F ×1; neighbours 2 V at 1.92–2.58 Å, 1 Mg at 2.02 Å
F ×1; neighbours 2 V at 1.87–2.05 Å
F ×1; neighbours 2 V at 1.95–1.99 Å
F ×1; neighbours 2 V at 1.99–2.29 Å, 1 Mg at 1.99 Å
F ×1; neighbours 1 Mg at 2.02 Å, 2 V at 2.05 Å
Volume 198.5 Å³ per formula unit, formation energy -2.724 eV/atom

* * *

# Relaxed crystal structures

### Li2VOF3
Space group C2 (No. 5), 28 atoms in the conventional cell
Cell: a = 9.515 Å, b = 5.734 Å, c = 5.079 Å, β = 90.49 °
Li ×4 at 0.1942 0.1449 0.0074
Li ×4 at 0.2049 0.8606 0.5156
V ×2 at 0.5000 0.1127 0.0000
V ×2 at 0.5000 0.8547 0.5000
O ×4 at 0.3876 0.9039 0.1903
F ×4 at 0.3729 0.3674 0.1402
F ×4 at 0.8638 0.1353 0.6391
F ×4 at 0.3728 0.1044 0.6756
Volume 69.3 Å³ per formula unit, formation energy -2.953 eV/atom

### LiV4O5F7
Space group P1 (No. 1), 34 atoms in the conventional cell
Cell: a = 5.039 Å, b = 5.265 Å, c = 16.820 Å, α = 84.13 °, β = 81.53 °, γ = 62.04 °
Li ×1 at 0.6680 0.7882 0.9270
Li ×1 at 0.5361 0.6424 0.3064
V ×1 at 0.7619 0.7041 0.7463
V ×1 at 0.9199 0.8627 0.3707
V ×1 at 0.5147 0.4471 0.4962
V ×1 at 0.5869 0.6564 0.1265
V ×1 at 0.4383 0.3625 0.8731
V ×1 at 0.2427 0.2648 0.2524
V ×1 at 0.9737 0.0456 0.0032
V ×1 at 0.1638 0.0756 0.6199
O ×1 at 0.2033 0.5436 0.3143
O ×1 at 0.3427 0.9211 0.1825
O ×1 at 0.5915 0.1745 0.4435
O ×1 at 0.9104 0.2973 0.0636
O ×1 at 0.4018 0.8183 0.5624
O ×1 at 0.6324 0.0965 0.8125
O ×1 at 0.6002 0.2017 0.9616
O ×1 at 0.5877 0.5969 0.8457
O ×1 at 0.0739 0.0749 0.3371
O ×1 at 0.8474 0.4341 0.6926
F ×1 at 0.3574 0.9514 0.7156
F ×1 at 0.8983 0.9181 0.6616
F ×1 at 0.1108 0.6966 0.4669
F ×1 at 0.1522 0.1694 0.9101
F ×1 at 0.4085 0.7817 0.0265
F ×1 at 0.1265 0.5688 0.7939
F ×1 at 0.3462 0.3338 0.5936
F ×1 at 0.0666 0.6902 0.9409
F ×1 at 0.6604 0.6457 0.4075
F ×1 at 0.8270 0.4662 0.2184
F ×1 at 0.8507 0.8201 0.0885
F ×1 at 0.8936 0.2986 0.5383
F ×1 at 0.4022 0.4055 0.1551
F ×1 at 0.6465 0.9811 0.2870
Volume 194.8 Å³ per formula unit, formation energy -2.790 eV/atom

### LiV2O3F
Space group Pnma (No. 62), 28 atoms in the conventional cell
Cell: a = 5.836 Å, b = 5.976 Å, c = 8.460 Å
Li ×4 at 0.5229 0.2500 0.1403
V ×4 at 0.2421 0.7500 0.2410
V ×4 at 0.5000 0.5000 0.5000
O ×8 at 0.9922 0.9734 0.2324
O ×4 at 0.7192 0.7500 0.4949
F ×4 at 0.2531 0.7500 0.4966
Volume 73.8 Å³ per formula unit, formation energy -2.625 eV/atom

### LiVO2F2
Space group Pca2_1 (No. 29), 24 atoms in the conventional cell
Cell: a = 6.365 Å, b = 5.168 Å, c = 8.826 Å
Li ×4 at 0.3079 0.0425 0.2864
V ×4 at 0.9688 0.5863 0.9780
O ×4 at 0.0200 0.2494 0.3217
O ×4 at 0.2069 0.5771 0.0540
F ×4 at 0.1372 0.1462 0.5933
F ×4 at 0.9931 0.2618 0.8841
Volume 72.6 Å³ per formula unit, formation energy -2.638 eV/atom

### LiV2O3F3
Space group P1 (No. 1), 27 atoms in the conventional cell
Cell: a = 4.964 Å, b = 5.008 Å, c = 13.293 Å, α = 87.82 °, β = 87.16 °, γ = 61.29 °
Li ×1 at 0.6740 0.6581 0.8794
Li ×1 at 0.9609 0.0332 0.2147
Li ×1 at 0.3251 0.3448 0.5487
V ×1 at 0.6724 0.6723 0.6663
V ×1 at 0.6327 0.6892 0.1600
V ×1 at 0.0467 0.9655 1.0000
V ×1 at 0.3841 0.2887 0.8251
V ×1 at 0.3095 0.3632 0.3331
V ×1 at 0.0251 0.9767 0.4921
O ×1 at 0.9420 0.7182 0.5841
O ×1 at 0.7139 0.9115 0.0837
O ×1 at 0.6218 0.0087 0.7516
O ×1 at 0.5904 0.3917 0.2508
O ×1 at 0.4405 0.6014 0.7534
O ×1 at 0.2908 0.7333 0.0868
O ×1 at 0.2604 0.6972 0.4181
O ×1 at 0.2894 0.0450 0.9160
O ×1 at 0.0797 0.2883 0.4190
F ×1 at 0.0163 0.3908 0.7530
F ×1 at 0.9356 0.3186 0.0886
F ×1 at 0.6982 0.3385 0.5799
F ×1 at 0.3347 0.0180 0.2480
F ×1 at 0.6708 0.2904 0.9220
F ×1 at 0.3220 0.9756 0.5859
F ×1 at 0.6540 0.0800 0.4220
F ×1 at 0.0463 0.6630 0.9112
F ×1 at 0.9640 0.6573 0.2526
Volume 96.5 Å³ per formula unit, formation energy -2.714 eV/atom

### Li3V2O4F2
Space group P1 (No. 1), 44 atoms in the conventional cell
Cell: a = 5.826 Å, b = 5.827 Å, c = 14.720 Å, α = 85.48 °, β = 85.23 °, γ = 60.30 °
Li ×1 at 0.9275 0.2407 0.1700
Li ×1 at 0.9389 0.7798 0.1855
Li ×1 at 0.7325 0.5772 0.3012
Li ×1 at 0.4009 0.7664 0.1692
Li ×1 at 0.6416 0.5041 0.6683
Li ×1 at 0.6095 0.9528 0.0387
Li ×1 at 0.6578 0.9964 0.6712
Li ×1 at 0.6071 0.4377 0.0367
Li ×1 at 0.2373 0.0768 0.3034
Li ×1 at 0.1539 0.9908 0.6668
Li ×1 at 0.1151 0.4452 0.0374
Li ×1 at 0.4332 0.2742 0.1865
V ×1 at 0.8493 0.6877 0.5120
V ×1 at 0.8428 0.1876 0.4939
V ×1 at 0.4517 0.8147 0.8443
V ×1 at 0.3426 0.1953 0.5126
V ×1 at 0.4562 0.3140 0.8317
V ×1 at 0.3426 0.6872 0.4983
V ×1 at 0.9622 0.3218 0.8300
V ×1 at 0.9612 0.8114 0.8329
O ×1 at 0.9940 0.3406 0.5778
O ×1 at 0.6112 0.4634 0.9020
O ×1 at 0.6926 0.5413 0.4369
O ×1 at 0.7802 0.6662 0.7628
O ×1 at 0.0032 0.8630 0.5760
O ×1 at 0.6953 0.0394 0.4404
O ×1 at 0.6200 0.9744 0.9036
O ×1 at 0.8078 0.1557 0.7576
O ×1 at 0.4960 0.8431 0.5828
O ×1 at 0.1327 0.9731 0.8993
O ×1 at 0.1983 0.0366 0.4374
O ×1 at 0.3273 0.1487 0.7613
O ×1 at 0.5169 0.3506 0.5758
O ×1 at 0.2009 0.5449 0.4399
O ×1 at 0.1223 0.4706 0.9010
O ×1 at 0.3117 0.6574 0.7625
F ×1 at 0.7687 0.6063 0.0771
F ×1 at 0.5738 0.9127 0.2468
F ×1 at 0.7552 0.1115 0.0938
F ×1 at 0.5948 0.4364 0.2353
F ×1 at 0.2775 0.1157 0.0907
F ×1 at 0.0712 0.4143 0.2475
F ×1 at 0.2761 0.5901 0.0926
F ×1 at 0.0918 0.9318 0.2419
Volume 108.0 Å³ per formula unit, formation energy -2.701 eV/atom

### Li3V2O4F2
Space group P1 (No. 1), 33 atoms in the conventional cell
Cell: a = 5.092 Å, b = 7.181 Å, c = 8.590 Å, α = 91.50 °, β = 91.38 °, γ = 92.55 °
Li ×1 at 0.3140 0.3682 0.8342
Li ×1 at 0.6928 0.6236 0.8384
Li ×1 at 0.8532 0.3643 0.9983
Li ×1 at 0.3170 0.3706 0.1613
Li ×1 at 0.6932 0.6219 0.1774
Li ×1 at 0.1653 0.6441 0.3265
Li ×1 at 0.2885 0.3672 0.4967
Li ×1 at 0.6872 0.6001 0.5076
Li ×1 at 0.1592 0.6384 0.6821
V ×1 at 0.9956 0.0010 0.8322
V ×1 at 0.4835 0.9858 0.9987
V ×1 at 0.9973 0.0014 0.1646
V ×1 at 0.5132 0.0122 0.3338
V ×1 at 0.0033 0.0055 0.4968
V ×1 at 0.5059 0.0070 0.6661
O ×1 at 0.3310 0.8548 0.8285
O ×1 at 0.6570 0.1408 0.8342
O ×1 at 0.8128 0.8555 0.9931
O ×1 at 0.1730 0.1501 0.0013
O ×1 at 0.3299 0.8586 0.1727
O ×1 at 0.6619 0.1405 0.1580
O ×1 at 0.8248 0.8545 0.3271
O ×1 at 0.1839 0.1478 0.3351
O ×1 at 0.3386 0.8633 0.5002
O ×1 at 0.6637 0.1471 0.4974
O ×1 at 0.8249 0.8557 0.6604
O ×1 at 0.1825 0.1461 0.6697
F ×1 at 0.0016 0.4966 0.8341
F ×1 at 0.5309 0.4847 0.0015
F ×1 at 0.0051 0.4985 0.1670
F ×1 at 0.4780 0.5109 0.3344
F ×1 at 0.0222 0.5320 0.4993
F ×1 at 0.4756 0.5105 0.6711
Volume 104.5 Å³ per formula unit, formation energy -2.707 eV/atom

### Li3V2O4F2
Space group P-1 (No. 2), 22 atoms in the conventional cell
Cell: a = 5.083 Å, b = 5.731 Å, c = 7.146 Å, α = 90.85 °, β = 92.82 °, γ = 91.13 °
Li ×2 at 0.8495 0.2478 0.3665
Li ×2 at 0.3089 0.0003 0.3734
Li ×2 at 0.3122 0.4904 0.3745
V ×1 at 0.0000 0.0000 0.0000
V ×1 at 0.0000 0.5000 0.0000
V ×2 at 0.4831 0.2491 0.9835
O ×2 at 0.8146 0.2455 0.8553
O ×2 at 0.1760 0.2519 0.1499
O ×2 at 0.3379 0.9980 0.8562
O ×2 at 0.3342 0.5124 0.8586
F ×1 at 0.0000 0.0000 0.5000
F ×1 at 0.0000 0.5000 0.5000
F ×2 at 0.5273 0.2491 0.4865
Volume 103.9 Å³ per formula unit, formation energy -2.706 eV/atom

* * *

# Crystal structures of V3O4F2 (±1.4 kcal/mol)

A) P2_1, 94.4 Å³ per formula unit, energy above the lowest 2.9 kcal/mol; a = 5.490 Å, b = 4.571 Å, c = 7.545 Å, β = 94.0 °
   V: 4 O at 1.73–2.06 Å, 2 F at 2.03–2.09 Å
   O: 3 V at 1.73–2.06 Å
   F: 3 V at 2.03–2.09 Å

B) Amm2, 93.2 Å³ per formula unit, energy above the lowest 10.4 kcal/mol; a = 3.008 Å, b = 6.390 Å, c = 19.395 Å
   V: 2 to 5 O at 1.78–2.02 Å, 1 to 4 F at 1.95–2.13 Å
   O: 3 V at 1.78–2.02 Å
   F: 3 V at 1.95–2.13 Å

C) Pc, 94.2 Å³ per formula unit, energy above the lowest 0.0 kcal/mol; a = 4.549 Å, b = 4.570 Å, c = 10.094 Å, β = 116.1 °
   V: 4 O at 1.74–2.00 Å, 2 F at 2.05–2.12 Å, 0 to 1 V at 2.85 Å
   O: 3 V at 1.74–2.00 Å
   F: 3 V at 2.05–2.12 Å

D) P-1, 94.4 Å³ per formula unit, energy above the lowest 4.3 kcal/mol; a = 5.482 Å, b = 5.486 Å, c = 6.960 Å, α = 73.2 °, β = 73.2 °, γ = 75.8 °
   V: 3 to 5 O at 1.75–2.00 Å, 1 to 3 F at 1.99–2.29 Å
   O: 3 V at 1.75–2.00 Å
   F: 3 V at 1.99–2.29 Å

* * *

# Crystal structures of Li2VO2F (±4 kJ/mol)

A) Cm, 53.0 Å³ per formula unit, energy above the lowest 57.3 kJ/mol
   Li: 2 to 4 O at 1.86–2.37 Å, 2 to 4 F at 1.93–2.25 Å
   V: 5 to 6 O at 1.98–2.02 Å, 0 to 1 F at 2.13–2.15 Å, 0 to 2 V at 2.77 Å
   O: 0 to 3 V at 1.98–2.02 Å, 3 to 6 Li at 1.86–2.37 Å
   F: 3 to 6 Li at 1.93–2.25 Å, 0 to 3 V at 2.13–2.15 Å

B) P-3m1, 51.3 Å³ per formula unit, energy above the lowest 0.0 kJ/mol
   Li: 0 to 6 F at 2.01 Å, 0 to 6 O at 2.11 Å
   V: 6 O at 2.01 Å
   O: 3 V at 2.01 Å, 3 Li at 2.11 Å
   F: 6 Li at 2.01 Å

C) Cm, 53.3 Å³ per formula unit, energy above the lowest 55.9 kJ/mol
   Li: 3 to 4 O at 1.83–2.40 Å, 2 to 3 F at 1.99–2.35 Å
   V: 5 to 6 O at 1.98–2.03 Å, 0 to 1 F at 2.13 Å, 0 to 2 V at 2.81 Å
   O: 0 to 3 V at 1.98–2.03 Å, 3 to 6 Li at 1.83–2.40 Å
   F: 3 to 6 Li at 1.99–2.35 Å, 0 to 3 V at 2.13 Å

* * *

# Crystal structures of Li7VO5F (±7 meV/atom)

a) P1, 119.0 Å³ per formula unit, energy above the lowest 21 meV/atom
   Li: 3 to 5 O at 1.80–2.46 Å, 0 to 1 F at 1.83–2.19 Å
   V: 5 O at 1.80–2.09 Å, 1 F at 2.41 Å
   O: 4 to 6 Li at 1.80–2.46 Å, 1 V at 1.80–2.09 Å
   F: 5 Li at 1.83–2.19 Å, 1 V at 2.41 Å
b) P1, 129.5 Å³ per formula unit, energy above the lowest 27 meV/atom
   Li: 0 to 1 F at 1.80–2.00 Å, 3 to 4 O at 1.85–2.40 Å
   V: 4 O at 1.76–1.83 Å
   O: 4 to 7 Li at 1.85–2.40 Å, 0 to 1 V at 1.76–1.83 Å
   F: 4 Li at 1.80–2.00 Å
c) P1, 137.5 Å³ per formula unit, energy above the lowest 0 meV/atom
   Li: 3 to 4 O at 1.85–2.10 Å, 0 to 1 F at 1.93–2.26 Å
   V: 4 O at 1.74–1.84 Å
   O: 0 to 1 V at 1.74–1.84 Å, 3 to 6 Li at 1.85–2.10 Å
   F: 6 Li at 1.93–2.26 Å
d) P1, 119.2 Å³ per formula unit, energy above the lowest 21 meV/atom
   Li: 3 to 5 O at 1.80–2.31 Å, 0 to 1 F at 1.80–2.02 Å
   V: 5 O at 1.84–2.03 Å, 1 F at 2.32 Å
   O: 5 to 6 Li at 1.80–2.31 Å, 1 V at 1.84–2.03 Å
   F: 4 Li at 1.80–2.02 Å, 1 V at 2.32 Å
e) P1, 124.3 Å³ per formula unit, energy above the lowest 32 meV/atom
   Li: 3 to 4 O at 1.80–2.41 Å, 0 to 1 F at 1.79–2.36 Å
   V: 5 O at 1.83–2.11 Å, 1 F at 2.44 Å
   O: 4 to 6 Li at 1.80–2.41 Å, 1 V at 1.83–2.11 Å
   F: 5 Li at 1.79–2.36 Å, 1 V at 2.44 Å
f) P-1, 122.5 Å³ per formula unit, energy above the lowest 6 meV/atom
   Li: 0 to 1 F at 1.80–1.94 Å, 3 to 5 O at 1.90–2.41 Å
   V: 5 O at 1.79–2.15 Å
   O: 1 V at 1.79–2.15 Å, 4 to 6 Li at 1.90–2.41 Å
   F: 4 Li at 1.80–1.94 Å

* * *

# Crystal structures of LiV2O3F (±1.1 kcal/mol)

A) Imm2, 72.5 Å³ per formula unit, relative energy 1.2 kcal/mol; a = 5.920 Å, b = 11.754 Å, c = 8.336 Å
   Li: 1 to 2 F at 1.84–1.98 Å, 2 to 3 O at 1.94–1.97 Å
   V: 1 F at 1.96–2.13 Å, 5 O at 1.93–2.12 Å, 0 to 2 V at 2.87 Å
   O: 0 to 1 Li at 1.94–1.97 Å, 3 to 5 V at 1.93–2.12 Å
   F: 1 to 2 Li at 1.84–1.98 Å, 1 to 3 V at 1.96–2.13 Å
B) Pna2_1, 69.8 Å³ per formula unit, relative energy 5.8 kcal/mol; a = 10.008 Å, b = 4.839 Å, c = 5.765 Å
   Li: 3 O at 1.78–1.94 Å, 1 F at 1.90 Å
   V: 4 to 5 O at 1.92–2.14 Å, 1 to 2 F at 2.06–2.18 Å
   O: 1 Li at 1.78–1.94 Å, 3 V at 1.92–2.14 Å
   F: 1 Li at 1.90 Å, 3 V at 2.06–2.18 Å
C) Cc, 72.5 Å³ per formula unit, relative energy 0.0 kcal/mol; a = 13.226 Å, b = 8.310 Å, c = 5.861 Å, β = 115.9 °
   Li: 1 to 2 F at 1.84–1.96 Å, 2 to 3 O at 1.93–2.00 Å
   V: 4 to 6 O at 1.91–2.16 Å, 0 to 2 F at 1.95–2.18 Å, 0 to 2 V at 2.84–2.87 Å
   O: 0 to 1 Li at 1.93–2.00 Å, 3 to 5 V at 1.91–2.16 Å
   F: 1 to 2 Li at 1.84–1.96 Å, 1 to 3 V at 1.95–2.18 Å

* * *

# Crystal structures of MgV2O3F3 (±1.4 kcal/mol)

a) P1, 102.7 Å³ per formula unit, relative energy 0.0 kcal/mol; a = 5.020 Å, b = 5.160 Å, c = 5.197 Å, α = 94.7 °, β = 112.8 °, γ = 118.7 °
   Mg: 3 F at 1.97–2.09 Å, 3 O at 1.99–2.09 Å
   V: 3 O at 1.74–1.94 Å, 3 F at 1.94–2.39 Å
   O: 2 V at 1.74–1.94 Å, 1 Mg at 1.99–2.09 Å
   F: 1 Mg at 1.97–2.09 Å, 2 V at 1.94–2.39 Å

b) P1, 102.6 Å³ per formula unit, relative energy 5.2 kcal/mol; a = 4.989 Å, b = 5.053 Å, c = 5.352 Å, α = 115.9 °, β = 91.8 °, γ = 117.7 °
   Mg: 3 F at 1.95–2.17 Å, 3 O at 1.98–2.16 Å
   V: 3 O at 1.70–2.07 Å, 3 F at 1.95–2.18 Å
   O: 2 V at 1.70–2.07 Å, 1 Mg at 1.98–2.16 Å
   F: 2 V at 1.95–2.18 Å, 1 Mg at 1.95–2.17 Å